# Relaxed crystal structures (calculated, from a machine-learned potential, ±0.05 eV per atom)

### DyNi9In2
Space group P4/mbm (No. 127), 24 atoms in the conventional cell
Cell: a = 8.181 Å, c = 4.792 Å
Dy ×2 at 0.0000 0.0000 0.0000; neighbours 16 Ni at 2.98–3.24 Å, 4 In at 3.24 Å, 2 Dy at 4.79 Å
In ×4 at 0.1246 0.6246 0.0000; neighbours 12 Ni at 2.59–2.81 Å, 1 In at 2.88 Å, 2 Dy at 3.24 Å
Ni ×8 at 0.6763 0.1763 0.7521; neighbours 7 Ni at 2.37–2.50 Å, 3 In at 2.59–2.77 Å, 2 Dy at 3.24 Å
Ni ×8 at 0.2063 0.0645 0.5000; neighbours 8 Ni at 2.45–2.65 Å, 2 In at 2.81 Å, 2 Dy at 2.98 Å
Ni ×2 at 0.5000 0.0000 0.5000; neighbours 8 Ni at 2.37–2.46 Å, 4 In at 2.80 Å
Volume 160.3 Å³ per formula unit, formation energy -3.13 eV per formula unit
Same arrangement of atoms: HoNi9In2, PrNi9In2, EuNi9In2, LaCu9In2

### Dy2Ni2In
Space group Cmmm (No. 65), 10 atoms in the conventional cell
Cell: a = 3.925 Å, b = 14.026 Å, c = 3.619 Å
Dy ×4 at 0.0000 0.1376 0.5000; neighbours 6 Ni at 2.80–2.94 Å, 4 In at 3.29 Å, 7 Dy at 3.62–3.92 Å
In ×2 at 0.0000 0.5000 0.0000; neighbours 2 Ni at 2.76 Å, 8 Dy at 3.29 Å
Ni ×4 at 0.0000 0.3029 0.0000; neighbours 2 Ni at 2.46 Å, 1 In at 2.76 Å, 6 Dy at 2.80–2.94 Å
Volume 99.6 Å³ per formula unit, formation energy -2.86 eV per formula unit

### DyInO3
Space group Pnma (No. 62), 20 atoms in the conventional cell
Cell: a = 5.801 Å, b = 8.062 Å, c = 5.471 Å
Dy ×4 at 0.4339 0.2500 0.0231; neighbours 8 O at 2.23–2.94 Å
In ×4 at 0.0000 0.5000 0.0000; neighbours 6 O at 2.12–2.19 Å
O ×4 at 0.9324 0.7500 0.1409; neighbours 2 In at 2.19 Å, 2 Dy at 2.23–2.31 Å
O ×8 at 0.6916 0.0735 0.1873; neighbours 2 In at 2.12–2.14 Å, 3 Dy at 2.25–2.94 Å
Volume 64.0 Å³ per formula unit, formation energy -14.44 eV per formula unit

### Dy2Pd2In
Space group P4/mbm (No. 127), 10 atoms in the conventional cell
Cell: a = 7.625 Å, c = 3.666 Å
Dy ×4 at 0.3280 0.8280 0.5000; neighbours 6 Pd at 2.82–2.96 Å, 4 In at 3.37 Å, 7 Dy at 3.67–3.99 Å
In ×2 at 0.0000 0.0000 0.0000; neighbours 4 Pd at 2.99 Å, 8 Dy at 3.37 Å
Pd ×4 at 0.3708 0.1292 0.0000; neighbours 1 Pd at 2.79 Å, 6 Dy at 2.82–2.96 Å, 2 In at 2.99 Å
Volume 106.6 Å³ per formula unit, formation energy -4.72 eV per formula unit
Same arrangement of atoms: U2Co2Sn, MgSm2Cu2, Ce2Pd2In, Dy2Ni2Sn